# Crystal structure (calculated, ±5 kJ/mol per atom)

KTl2Pb
Space group F-43m (No. 216), 16 atoms in the conventional cell
Cell: a = 7.818 Å
K ×4 at 0.2500 0.2500 0.7500
Tl ×4 at 0.5000 0.0000 0.5000
Tl ×4 at 0.7500 0.2500 0.7500
Pb ×4 at 0.5000 0.5000 0.5000
Volume 119.4 Å³ per formula unit, formation energy -32 kJ/mol
Same arrangement of atoms: AuRe2Se, Li2AgAs, Li2AgAl